Relaxed crystal structures (computed, ±3 kJ/mol per atom)

### Rb2S2O7
Space group P-1 (No. 2), 44 atoms in the conventional cell
Cell: a = 6.343 Å, b = 10.406 Å, c = 12.542 Å, α = 104.48 °, β = 97.12 °, γ = 90.40 °
Rb ×2 at 0.3680 0.7920 0.4538; neighbours 7 O at 2.81–3.20 Å
Rb ×2 at 0.6801 0.1110 0.1458; neighbours 8 O at 2.80–3.46 Å
Rb ×2 at 0.8609 0.6464 0.5829; neighbours 11 O at 2.83–3.62 Å
Rb ×2 at 0.1420 0.4707 0.1482; neighbours 10 O at 2.87–3.57 Å
S ×2 at 0.9399 0.9867 0.6337; neighbours 3 O at 1.47–1.75 Å
S ×2 at 0.2267 0.8191 0.1130; neighbours 4 O at 1.44–1.66 Å
S ×2 at 0.3785 0.5827 0.6846; neighbours 4 O at 1.47–1.51 Å
S ×2 at 0.7910 0.7021 0.2912; neighbours 2 O at 1.44–1.45 Å
O ×2 at 0.0616 0.9380 0.1557; neighbours 1 O at 1.46 Å, 1 S at 1.66 Å, 1 Rb at 3.03 Å
O ×2 at 0.4042 0.8857 0.0850; neighbours 1 S at 1.44 Å, 2 Rb at 2.80–2.89 Å
O ×2 at 0.7675 0.9133 0.5497; neighbours 1 S at 1.48 Å, 3 Rb at 2.81–3.20 Å
O ×2 at 0.1282 0.9055 0.6388; neighbours 1 S at 1.47 Å, 3 Rb at 2.87–3.05 Å
O ×2 at 0.8221 0.9682 0.7479; neighbours 1 O at 1.46 Å, 1 S at 1.75 Å, 2 Rb at 3.46–3.50 Å
O ×2 at 0.2786 0.7586 0.2039; neighbours 1 S at 1.44 Å, 2 Rb at 3.00–3.05 Å
O ×2 at 0.0911 0.7395 0.0185; neighbours 1 S at 1.44 Å, 3 Rb at 2.87–3.57 Å
O ×2 at 0.1986 0.6124 0.7488; neighbours 1 S at 1.47 Å, 3 Rb at 2.88–2.91 Å
O ×2 at 0.3138 0.5902 0.5696; neighbours 1 S at 1.47 Å, 4 Rb at 2.83–3.49 Å
O ×2 at 0.5503 0.5554 0.3166; neighbours 1 S at 1.51 Å, 3 Rb at 2.96–3.56 Å
O ×2 at 0.4728 0.5468 0.9828; neighbours 1 O at 1.20 Å, 2 Rb at 3.09–3.35 Å
O ×2 at 0.5606 0.6748 0.7363; neighbours 1 S at 1.47 Å, 3 Rb at 2.84–2.91 Å
O ×2 at 0.2043 0.3438 0.8263; neighbours 1 S at 1.44 Å, 1 Rb at 2.93 Å
O ×2 at 0.9691 0.6635 0.3594; neighbours 1 S at 1.45 Å, 4 Rb at 2.83–3.62 Å
Volume 198.7 Å³ per formula unit, formation energy -1713 kJ/mol

### RbSO4
Space group P2_1/c (No. 14), 48 atoms in the conventional cell
Cell: a = 12.170 Å, b = 5.973 Å, c = 13.754 Å, β = 117.16 °
Rb ×4 at 0.7494 0.7586 0.8331; neighbours 9 O at 2.85–3.73 Å
Rb ×4 at 0.5615 0.2477 0.4227; neighbours 10 O at 2.78–3.29 Å
S ×4 at 0.0757 0.7623 0.6858; neighbours 2 O at 1.44 Å
S ×4 at 0.6181 0.2478 0.1919; neighbours 4 O at 1.47–1.50 Å
O ×4 at 0.7125 0.2438 0.3101; neighbours 1 S at 1.50 Å, 3 Rb at 2.89–3.03 Å
O ×4 at 0.4935 0.2523 0.1849; neighbours 1 S at 1.47 Å, 4 Rb at 2.85–3.29 Å
O ×4 at 0.6343 0.0461 0.1387; neighbours 1 S at 1.47 Å, 3 Rb at 2.78–3.00 Å
O ×4 at 0.6389 0.4505 0.1416; neighbours 1 S at 1.47 Å, 3 Rb at 2.81–2.96 Å
O ×4 at 0.0063 0.6994 0.5730; neighbours 1 S at 1.44 Å, 2 Rb at 3.36–3.73 Å
O ×4 at 0.8540 0.2842 0.5578; neighbours 1 O at 1.21 Å, 1 Rb at 3.18 Å
O ×4 at 0.0757 0.9963 0.7106; neighbours 1 S at 1.44 Å, 1 Rb at 2.92 Å
O ×4 at 0.8307 0.0880 0.5389; neighbours 1 O at 1.21 Å, 2 Rb at 3.07–3.27 Å
Volume 111.2 Å³ per formula unit, formation energy -873 kJ/mol

### RbSO4
Space group C2/c (No. 15), 96 atoms in the conventional cell
Cell: a = 27.803 Å, b = 4.709 Å, c = 14.232 Å, β = 120.64 °
Rb ×8 at 0.3121 0.7503 0.4263; neighbours 11 O at 2.93–3.55 Å
Rb ×8 at 0.4377 0.2405 0.3224; neighbours 11 O at 2.95–3.52 Å
S ×8 at 0.3126 0.7946 0.1780; neighbours 4 O at 1.44–1.51 Å
S ×8 at 0.4367 0.6936 0.0701; neighbours 4 O at 1.44–1.51 Å
O ×8 at 0.2622 0.7361 0.1804; neighbours 1 S at 1.44 Å, 3 Rb at 2.93–3.04 Å
O ×8 at 0.3120 0.6595 0.0815; neighbours 1 S at 1.51 Å, 2 Rb at 2.93–3.55 Å
O ×8 at 0.3629 0.7312 0.2799; neighbours 1 S at 1.44 Å, 3 Rb at 2.96–3.06 Å
O ×8 at 0.3130 0.0894 0.1390; neighbours 1 S at 1.50 Å, 3 Rb at 3.11–3.20 Å
O ×8 at 0.4876 0.7530 0.0700; neighbours 1 S at 1.44 Å, 3 Rb at 2.95–3.06 Å
O ×8 at 0.4362 0.8246 0.1660; neighbours 1 S at 1.51 Å, 2 Rb at 2.95–3.52 Å
O ×8 at 0.3869 0.7588 0.9675; neighbours 1 S at 1.44 Å, 3 Rb at 2.96–3.04 Å
O ×8 at 0.4360 0.3972 0.1079; neighbours 1 S at 1.50 Å, 3 Rb at 3.12–3.21 Å
Volume 100.2 Å³ per formula unit, formation energy -902 kJ/mol

### RbSO2
Space group Pnma (No. 62), 16 atoms in the conventional cell
Cell: a = 7.812 Å, b = 6.343 Å, c = 7.094 Å
Rb ×4 at 0.1610 0.2500 0.6299; neighbours 6 O at 2.87–2.97 Å
S ×4 at 0.0684 0.2500 0.1396; neighbours 2 O at 1.51 Å
O ×8 at 0.0906 0.0537 0.2573; neighbours 1 S at 1.51 Å, 3 Rb at 2.87–2.97 Å
Volume 87.9 Å³ per formula unit, formation energy -590 kJ/mol

### RbSO4
Space group C2/c (No. 15), 24 atoms in the conventional cell
Cell: a = 7.539 Å, b = 7.773 Å, c = 7.593 Å, β = 119.48 °
Rb ×4 at 0.0000 0.6151 0.2500; neighbours 12 O at 2.91–3.40 Å
S ×4 at 0.0000 0.9199 0.7500; neighbours 4 O at 1.44–1.50 Å
O ×8 at 0.9910 0.7860 0.8881; neighbours 1 S at 1.50 Å, 3 Rb at 3.02–3.40 Å
O ×8 at 0.6831 0.4783 0.3451; neighbours 1 S at 1.44 Å, 3 Rb at 2.91–3.07 Å
Volume 96.8 Å³ per formula unit, formation energy -904 kJ/mol

### Rb2SO4
Space group Pnma (No. 62), 28 atoms in the conventional cell
Cell: a = 7.746 Å, b = 5.902 Å, c = 10.326 Å
Rb ×4 at 0.0136 0.2500 0.2004; neighbours 9 O at 2.84–3.19 Å
Rb ×4 at 0.6728 0.7500 0.0916; neighbours 11 O at 2.90–3.46 Å
S ×4 at 0.2374 0.7500 0.0810; neighbours 4 O at 1.47 Å
O ×8 at 0.6947 0.4545 0.8537; neighbours 1 S at 1.48 Å, 5 Rb at 2.85–3.14 Å
O ×4 at 0.2972 0.7500 0.9447; neighbours 1 S at 1.48 Å, 5 Rb at 2.84–3.28 Å
O ×4 at 0.4526 0.2500 0.5868; neighbours 1 S at 1.47 Å, 5 Rb at 2.90–3.46 Å
Volume 118.0 Å³ per formula unit, formation energy -1448 kJ/mol